# ZnVSi2O6 polymorphs (computed, machine-learned potential, ±6 kJ/mol)

A) Pbca, 105.1 Å³ per formula unit, relative energy 22.6 kJ/mol
   V: 6 O at 2.09–2.30 Å
   Zn: 6 O at 2.03–2.16 Å
   Si: 4 O at 1.58–1.68 Å
   O: 1 to 2 Si at 1.58–1.68 Å, 0 to 2 Zn at 2.03–2.16 Å, 1 V at 2.09–2.30 Å

B) C2/c, 110.3 Å³ per formula unit, relative energy 0.0 kJ/mol
   V: 6 O at 2.11–2.19 Å
   Zn: 4 O at 1.93–2.03 Å
   Si: 4 O at 1.61–1.63 Å
   O: 1 to 2 Si at 1.61–1.63 Å, 0 to 1 Zn at 1.93–2.03 Å, 0 to 2 V at 2.11–2.19 Å

# ZnWGe2O6 polymorphs (±7 meV/atom)

1) C2/c, 141.8 Å³ per formula unit, relative energy 8 meV/atom; a = 13.086 Å, b = 8.912 Å, c = 4.864 Å, β = 90.9 °
   Zn: 4 O at 1.97–2.08 Å
   Ge: 3 O at 1.88–1.98 Å
   W: 6 O at 1.84–2.10 Å
   O: 0 to 2 Ge at 1.88–1.98 Å, 0 to 1 Zn at 1.97–2.08 Å, 0 to 2 W at 1.84–2.10 Å
2) P2_1/c, 127.3 Å³ per formula unit, relative energy 0 meV/atom; a = 12.042 Å, b = 8.412 Å, c = 5.107 Å, β = 100.1 °
   Zn: 4 O at 1.96–2.17 Å
   Ge: 3 to 4 O at 1.69–1.96 Å
   W: 6 O at 1.94–2.09 Å, 2 W at 2.78 Å
   O: 0 to 2 Ge at 1.69–1.96 Å, 0 to 1 Zn at 1.96–2.17 Å, 0 to 2 W at 1.94–2.09 Å

# ZnWO2 polymorphs

A) C2/m, 47.0 Å³ per formula unit, relative energy 0 meV/atom
   Zn: 5 O at 1.95–2.18 Å
   Zn: 2 O at 1.98–2.04 Å
   W: 4 O at 2.06–2.16 Å, 5 W at 2.73–2.86 Å
   W: 5 O at 2.04–2.10 Å, 4 W at 2.73–2.83 Å
   O: 3 W at 2.10–2.16 Å, 2 Zn at 2.18 Å
   O: 3 W at 2.04–2.08 Å
   O: 3 Zn at 1.95–1.98 Å, 1 W at 2.06 Å
   O: 2 Zn at 2.04–2.06 Å, 2 W at 2.10 Å
B) P2_1/m, 49.4 Å³ per formula unit, relative energy 110 meV/atom
   Zn: 2 O at 2.06–2.23 Å
   Zn: 1 O at 2.04 Å
   W: 5 O at 2.05–2.13 Å, 2 W at 2.72 Å
   W: 6 O at 1.90–2.14 Å, 2 W at 2.72 Å
   O: 3 W at 1.90–2.08 Å
   O: 2 W at 1.98 Å, 1 Zn at 2.04 Å
   O: 3 W at 2.05–2.13 Å, 1 Zn at 2.06 Å
   O: 3 W at 2.06–2.14 Å, 1 Zn at 2.23 Å

# ZnWP2O7 polymorphs

a) P-1, 129.8 Å³ per formula unit, relative energy 99 meV/atom
   Zn: 1 O at 1.98 Å, 1 Zn at 2.41 Å
   P: 4 O at 1.49–1.63 Å
   W: 6 O at 2.04–2.13 Å, 1 W at 2.49 Å
   O: 1 to 2 P at 1.49–1.63 Å, 0 to 2 W at 2.04–2.13 Å, 0 to 1 Zn at 1.98 Å
b) P-1, 124.5 Å³ per formula unit, relative energy 0 meV/atom
   Zn: 5 O at 1.95–2.13 Å
   P: 4 O at 1.49–1.59 Å
   W: 4 O at 2.05–2.19 Å, 1 W at 2.27 Å
   O: 1 to 2 P at 1.49–1.59 Å, 0 to 1 W at 2.05–2.19 Å, 0 to 2 Zn at 1.95–2.13 Å

# ZnWSi2O6 polymorphs

A) C2/c, 103.4 Å³ per formula unit, energy above the lowest 0 meV/atom; a = 10.248 Å, b = 8.480 Å, c = 4.852 Å, β = 101.3 °
   Zn: 4 O at 2.08–2.22 Å
   Si: 4 O at 1.59–1.66 Å
   W: 6 O at 2.15–2.21 Å, 2 W at 2.67 Å
   O: 1 to 2 Si at 1.59–1.66 Å, 0 to 1 Zn at 2.08–2.22 Å, 0 to 2 W at 2.15–2.21 Å
B) Pbca, 114.9 Å³ per formula unit, energy above the lowest 166 meV/atom; a = 5.319 Å, b = 18.766 Å, c = 9.210 Å
   Zn: 6 O at 2.03–2.28 Å
   Si: 4 O at 1.59–1.68 Å
   W: 5 O at 2.12–2.56 Å
   O: 1 to 2 Si at 1.59–1.68 Å, 0 to 2 Zn at 2.03–2.28 Å, 0 to 1 W at 2.12–2.56 Å

# ZnY2S4 polymorphs

1) Fd-3m, 163.1 Å³ per formula unit, relative energy 33 meV/atom; a = 10.927 Å; origin choice 2
   Y (0.500, 0.750, 0.250): 6 S at 2.71 Å
   Zn (0.625, 0.125, 0.125): 4 S at 2.40 Å
   S (0.752, 0.998, 0.998): 1 Zn at 2.40 Å, 3 Y at 2.71 Å
2) Pnma, 165.6 Å³ per formula unit, relative energy 0 meV/atom; a = 13.417 Å, b = 7.832 Å, c = 6.305 Å
   Y (0.000, 0.500, 0.500): 6 S at 2.70–2.74 Å
   Y (0.733, 0.750, 0.506): 6 S at 2.70–2.76 Å
   Zn (0.907, 0.750, 0.087): 4 S at 2.29–2.39 Å
   S (0.909, 0.750, 0.724): 1 Zn at 2.29 Å, 3 Y at 2.70–2.74 Å
   S (0.569, 0.750, 0.258): 1 Zn at 2.39 Å, 3 Y at 2.70 Å
   S (0.831, 0.514, 0.257): 1 Zn at 2.37 Å, 3 Y at 2.74–2.76 Å